MCd, M = La, Sm, Eu, Tb, Ho, Er and Lu, space group Pm-3m (No. 221) (calculated, ±0.05 eV/atom)

LaCd: a 3.897 Å; M–Cd distance 3.37 Å; formation energy from the elements -0.341 eV/atom. SmCd: a 3.767 Å; M–Cd distance 3.26 Å; formation energy from the elements -0.367 eV/atom. EuCd: a 3.936 Å; M–Cd distance 3.41 Å; formation energy from the elements -0.343 eV/atom. TbCd: a 3.711 Å; M–Cd distance 3.21 Å; formation energy from the elements -0.361 eV/atom. HoCd: a 3.679 Å; M–Cd distance 3.19 Å; formation energy from the elements -0.371 eV/atom. ErCd: a 3.665 Å; M–Cd distance 3.17 Å; formation energy from the elements -0.361 eV/atom. LuCd: a 3.629 Å; M–Cd distance 3.14 Å; formation energy from the elements -0.326 eV/atom.